Crystal structure (calculated, ±0.05 eV per atom)

### Na5GeAs3
Space group P2_1/c (No. 14), 36 atoms in the conventional cell
Cell: a = 8.252 Å, b = 7.488 Å, c = 15.709 Å, β = 121.65 °
Na ×4 at 0.4194 0.4963 0.2418
Na ×4 at 0.0855 0.0368 0.4133
Na ×4 at 0.2398 0.5185 0.4126
Na ×4 at 0.5030 0.6637 0.0809
Na ×4 at 0.1848 0.8533 0.2581
Ge ×4 at 0.8413 0.8565 0.9125
As ×4 at 0.5717 0.7648 0.4185
As ×4 at 0.8591 0.7400 0.2697
As ×4 at 0.1575 0.8096 0.0672
Volume 206.6 Å³ per formula unit, formation energy -4.38 eV per formula unit